# Median bond lengths in relaxed crystals (calculated)

bond	neighbours	average length, median (Å)	average length, middle 80% (Å)	crystals	example
C–S	3	1.70	1.69–1.72	16	CH2S3
Ge–S	3	2.43	2.35–2.65	9	TlGeS2
Sn–S	3	2.59	2.50–3.39	9	MgCu2FeSnS4

* * *

Si–S: neighbours 4; average length, median 2.11 Å; average length, middle 80% 2.11–2.13 Å; crystals 167; example CuTb3SiS7. Ge–S: neighbours 4; average length, median 2.21 Å; average length, middle 80% 2.19–2.24 Å; crystals 216; example KGdGeS4. Sn–S: neighbours 4; average length, median 2.39 Å; average length, middle 80% 2.37–2.42 Å; crystals 149; example K2CdSnS4.